Crystal structures (computed, ±0.03 eV per atom)

Fe3O2F6
Space group P2_1/c (No. 14), 22 atoms in the conventional cell
Cell: a = 5.501 Å, b = 4.728 Å, c = 9.590 Å, β = 93.51 °
Fe ×2 at 0.5000 0.0000 0.5000
Fe ×4 at 0.7470 0.4695 0.7357
O ×4 at 0.5275 0.1624 0.6695
F ×4 at 0.7017 0.6834 0.5705
F ×4 at 0.2336 0.8150 0.5714
F ×4 at 0.0278 0.2610 0.6925
Volume 124.5 Å³ per formula unit, formation energy -23.32 eV per formula unit

---

Fe10O11F9
Space group P1 (No. 1), 30 atoms in the conventional cell
Cell: a = 4.631 Å, b = 4.633 Å, c = 14.977 Å, α = 89.93 °, β = 89.91 °, γ = 85.58 °
Fe ×1 at 0.9912 0.9814 0.9940
Fe ×1 at 0.9894 0.9865 0.8035
Fe ×1 at 0.0038 0.0005 0.6018
Fe ×1 at 0.9927 0.9830 0.3946
Fe ×1 at 0.9582 0.0158 0.2040
Fe ×1 at 0.5269 0.5256 0.8988
Fe ×1 at 0.4978 0.4953 0.5017
Fe ×1 at 0.4988 0.4950 0.7007
Fe ×1 at 0.5375 0.5183 0.3075
Fe ×1 at 0.4988 0.4795 0.0928
O ×1 at 0.8106 0.8050 0.8972
O ×1 at 0.8059 0.8103 0.2987
O ×1 at 0.7054 0.2967 0.9987
O ×1 at 0.6966 0.3054 0.7923
O ×1 at 0.6960 0.3005 0.6056
O ×1 at 0.7102 0.3007 0.4052
O ×1 at 0.6800 0.3195 0.1993
O ×1 at 0.3042 0.6995 0.0005
O ×1 at 0.3088 0.6933 0.7923
O ×1 at 0.3035 0.6917 0.6055
O ×1 at 0.3053 0.7006 0.4036
F ×1 at 0.8070 0.8038 0.6986
F ×1 at 0.8075 0.8036 0.5037
F ×1 at 0.7989 0.8039 0.1014
F ×1 at 0.2920 0.7146 0.1977
F ×1 at 0.2017 0.1967 0.8970
F ×1 at 0.1967 0.1892 0.5026
F ×1 at 0.1923 0.1883 0.7007
F ×1 at 0.1855 0.1923 0.1021
F ×1 at 0.1968 0.2035 0.2977
Volume 320.4 Å³ per formula unit, formation energy -59.34 eV per formula unit

---

Fe6O7F5
Space group P1 (No. 1), 18 atoms in the conventional cell
Cell: a = 4.534 Å, b = 5.494 Å, c = 7.578 Å, α = 86.36 °, β = 88.94 °, γ = 89.83 °
Fe ×1 at 0.5408 0.8415 0.6539
Fe ×1 at 0.4982 0.4963 0.9991
Fe ×1 at 0.4746 0.1710 0.3514
Fe ×1 at 0.0147 0.3297 0.6908
Fe ×1 at 0.9794 0.6625 0.3138
Fe ×1 at 0.9789 0.9931 0.9864
O ×1 at 0.7955 0.0445 0.7729
O ×1 at 0.7923 0.6986 0.0910
O ×1 at 0.6894 0.5373 0.7754
O ×1 at 0.7058 0.8726 0.4241
O ×1 at 0.2944 0.1304 0.5697
O ×1 at 0.3098 0.4640 0.2283
O ×1 at 0.2122 0.2970 0.9133
F ×1 at 0.8054 0.3704 0.4402
F ×1 at 0.7135 0.1989 0.1178
F ×1 at 0.2945 0.8000 0.8905
F ×1 at 0.2065 0.9600 0.2191
F ×1 at 0.1939 0.6323 0.5623
Volume 188.4 Å³ per formula unit, formation energy -34.43 eV per formula unit

---

FeOF
Space group P-1 (No. 2), 18 atoms in the conventional cell
Cell: a = 4.557 Å, b = 5.498 Å, c = 7.689 Å, α = 85.63 °, β = 88.74 °, γ = 88.41 °
Fe ×1 at 0.5000 0.5000 0.0000
Fe ×2 at 0.4710 0.1773 0.3566
Fe ×2 at 0.0255 0.3422 0.6912
Fe ×1 at 0.0000 0.0000 0.0000
O ×2 at 0.8010 0.7120 0.0887
O ×2 at 0.6947 0.5364 0.7650
O ×2 at 0.7084 0.8746 0.4250
F ×2 at 0.8042 0.3684 0.4402
F ×2 at 0.7889 0.0378 0.7754
F ×2 at 0.7070 0.2021 0.1134
Volume 32.0 Å³ per formula unit, formation energy -6.12 eV per formula unit

---

Fe2O3F
Space group Pc (No. 7), 24 atoms in the conventional cell
Cell: a = 5.401 Å, b = 4.538 Å, c = 9.994 Å, β = 94.50 °
Fe ×2 at 0.5019 0.2318 0.5006
Fe ×2 at 0.9951 0.2681 0.9993
Fe ×2 at 0.7406 0.2735 0.2387
Fe ×2 at 0.2604 0.2239 0.7617
O ×2 at 0.4885 0.5605 0.8226
O ×2 at 0.7390 0.5307 0.5678
O ×2 at 0.9797 0.5447 0.3338
O ×2 at 0.0100 0.0770 0.1666
O ×2 at 0.5269 0.0368 0.6746
O ×2 at 0.2571 0.0583 0.9347
F ×2 at 0.2344 0.5621 0.0833
F ×2 at 0.7666 0.0329 0.4164
Volume 61.0 Å³ per formula unit, formation energy -9.74 eV per formula unit

---

Fe6O11F
Space group Amm2 (No. 38), 36 atoms in the conventional cell
Cell: a = 2.818 Å, b = 19.274 Å, c = 6.599 Å
Fe ×4 at 0.5000 0.3335 0.6705
Fe ×4 at 0.0000 0.3339 0.1692
Fe ×2 at 0.0000 0.0000 0.1445
Fe ×2 at 0.5000 0.0000 0.6768
O ×4 at 0.5000 0.3323 0.9854
O ×4 at 0.5000 0.1659 0.8535
O ×4 at 0.0000 0.2290 0.1698
O ×4 at 0.0000 0.1036 0.1722
O ×4 at 0.0000 0.0628 0.6593
O ×2 at 0.5000 0.0000 0.9643
F ×2 at 0.5000 0.5000 0.8590
Volume 179.2 Å³ per formula unit, formation energy -25.18 eV per formula unit